## Crystal structure (computed, ±0.7 kcal/mol per atom)

Mg2SiO4
Space group Pnma (No. 62), 28 atoms in the conventional cell
Cell: a = 10.144 Å, b = 5.950 Å, c = 4.734 Å
Mg ×4 at 0.5000 0.0000 0.5000
Mg ×4 at 0.7769 0.7500 0.5087
Si ×4 at 0.0940 0.7500 0.4262
O ×8 at 0.3369 0.4675 0.7763
O ×4 at 0.9466 0.7500 0.2780
O ×4 at 0.0916 0.7500 0.7664
Volume 71.4 Å³ per formula unit, formation energy -523 kcal/mol